## Ternary oxides from Sb2O5 and oxides of the alkali metals (calculated, from a machine-learned potential, ±0.3 eV)

element: Na, K, Rb
reaction: Na2O + 2 Sb2O5 = Na2Sb4O11, K2O + 2 Sb2O5 = K2Sb4O11, Rb2O + 2 Sb2O5 = Rb2Sb4O11
energy per formula unit of product (eV): −4.09, −5.04, −5.61